Relaxed crystal structure (calculated, ±0.7 kcal/mol per atom)

Rb4MgCuSi2O7
Space group P1 (No. 1), 15 atoms in the conventional cell
Cell: a = 5.992 Å, b = 7.111 Å, c = 7.603 Å, α = 69.01 °, β = 70.67 °, γ = 76.03 °
Rb ×1 at 0.7169 0.6195 0.2067; neighbours 7 O at 2.76–3.61 Å
Rb ×1 at 0.3094 0.3439 0.9319; neighbours 7 O at 2.76–3.35 Å
Rb ×1 at 0.1710 0.8533 0.3428; neighbours 5 O at 2.68–3.10 Å
Rb ×1 at 0.9721 0.2457 0.5689; neighbours 5 O at 2.69–3.51 Å
Mg ×1 at 0.7331 0.6891 0.7710; neighbours 3 O at 1.95–2.04 Å
Cu ×1 at 0.5377 0.9778 0.4671; neighbours 2 O at 1.88 Å
Si ×1 at 0.8082 0.1870 0.0859; neighbours 4 O at 1.60–1.68 Å
Si ×1 at 0.1644 0.8438 0.8948; neighbours 4 O at 1.59–1.67 Å
O ×1 at 0.5827 0.0570 0.1941; neighbours 1 Si at 1.64 Å, 1 Cu at 1.89 Å, 3 Rb at 2.86–2.99 Å
O ×1 at 0.9937 0.8022 0.7870; neighbours 1 Si at 1.64 Å, 1 Mg at 1.98 Å, 4 Rb at 2.98–3.35 Å
O ×1 at 0.9016 0.2163 0.2480; neighbours 1 Si at 1.60 Å, 4 Rb at 2.69–2.86 Å
O ×1 at 0.2054 0.6645 0.0846; neighbours 1 Si at 1.59 Å, 4 Rb at 2.68–3.40 Å
O ×1 at 0.7520 0.4030 0.9242; neighbours 1 Si at 1.63 Å, 1 Mg at 1.95 Å, 4 Rb at 2.76–3.28 Å
O ×1 at 0.4326 0.8925 0.7424; neighbours 1 Si at 1.67 Å, 1 Cu at 1.88 Å, 1 Mg at 2.04 Å, 1 Rb at 3.51 Å
O ×1 at 0.0318 0.0561 0.9545; neighbours 2 Si at 1.67 Å, 4 Rb at 2.86–3.61 Å
Volume 282.6 Å³ per formula unit, formation energy −771 kcal/mol


Relaxed crystal structures (±3 kJ/mol per atom)

### RbCuF3
Space group I4/mcm (No. 140), 20 atoms in the conventional cell
Cell: a = 5.970 Å, c = 7.852 Å
Rb ×4 at 0.5000 0.5000 0.7500; neighbours 12 F at 2.89–2.99 Å
Cu ×4 at 0.0000 0.5000 0.0000; neighbours 6 F at 1.88–2.34 Å
F ×8 at 0.2777 0.7777 0.0000; neighbours 2 Cu at 1.88–2.34 Å, 4 Rb at 2.89 Å
F ×4 at 0.5000 0.0000 0.2500; neighbours 2 Cu at 1.96 Å, 4 Rb at 2.99 Å
Volume 70.0 Å³ per formula unit, formation energy -1156 kJ/mol
Same arrangement of atoms: RbCuCl3, KCrF3, CsAgF3, RbAgF3

### Rb2CuRuF6
Space group I4/mmm (No. 139), 20 atoms in the conventional cell
Cell: a = 6.035 Å, c = 8.215 Å
Rb ×4 at 0.5000 0.0000 0.2500; neighbours 12 F at 2.97–3.02 Å
Cu ×2 at 0.0000 0.0000 0.5000; neighbours 6 F at 2.07–2.29 Å
Ru ×2 at 0.0000 0.0000 0.0000; neighbours 6 F at 1.97–2.04 Å
F ×4 at 0.5000 0.5000 0.2514; neighbours 1 Ru at 2.04 Å, 1 Cu at 2.07 Å, 4 Rb at 3.02 Å
F ×8 at 0.2688 0.7312 0.5000; neighbours 1 Ru at 1.97 Å, 1 Cu at 2.29 Å, 4 Rb at 2.97 Å
Volume 149.6 Å³ per formula unit, formation energy -2128 kJ/mol
Same arrangement of atoms: Rb2LiRuF6, Rb2CuNbF6, Cs2NaMnF6, Cs2KRuF6

### Rb2CuTaF6
Space group P-1 (No. 2), 10 atoms in the conventional cell
Cell: a = 5.848 Å, b = 5.856 Å, c = 6.219 Å, α = 97.92 °, β = 114.62 °, γ = 113.99 °
Rb ×2 at 0.4844 0.7460 0.2367; neighbours 11 F at 2.83–3.51 Å
Ta ×1 at 0.0000 0.5000 0.5000; neighbours 6 F at 2.04–2.15 Å
Cu ×1 at 0.0000 0.0000 0.0000; neighbours 2 F at 1.92 Å
F ×2 at 0.0401 0.7736 0.3264; neighbours 1 Ta at 2.04 Å, 4 Rb at 2.88–3.38 Å
F ×2 at 0.0087 0.7154 0.8153; neighbours 1 Cu at 1.92 Å, 1 Ta at 2.15 Å, 3 Rb at 2.83–3.51 Å
F ×2 at 0.4429 0.7218 0.7527; neighbours 1 Ta at 2.04 Å, 4 Rb at 2.90–3.34 Å
Volume 164.4 Å³ per formula unit, formation energy -2447 kJ/mol


Relaxed crystal structures (±1.2 kcal/mol per atom)

RbCu2H3S2O10
Space group Cm (No. 8), 36 atoms in the conventional cell
Cell: a = 9.003 Å, b = 6.292 Å, c = 7.679 Å, β = 116.68 °
Rb ×2 at 0.9979 0.5000 0.4998
Cu ×4 at 0.7519 0.2550 0.9960
H ×2 at 0.7056 0.0000 0.2210
H ×2 at 0.7998 0.5000 0.7855
H ×2 at 0.5312 0.0000 0.0196
S ×2 at 0.5731 0.5000 0.2790
S ×2 at 0.9245 0.0000 0.7206
O ×4 at 0.9661 0.8067 0.2186
O ×4 at 0.5310 0.6934 0.7816
O ×2 at 0.6596 0.0000 0.0789
O ×2 at 0.8444 0.5000 0.9266
O ×2 at 0.1801 0.0000 0.1793
O ×2 at 0.3163 0.5000 0.8192
O ×2 at 0.6717 0.5000 0.4883
O ×2 at 0.8257 0.0000 0.5108
Volume 194.4 Å³ per formula unit, formation energy −602 kcal/mol

RbCu2H3Se2O10
Space group Cm (No. 8), 36 atoms in the conventional cell
Cell: a = 9.231 Å, b = 6.460 Å, c = 7.870 Å, β = 116.55 °
Rb ×2 at 0.4959 0.5000 0.9986
Cu ×4 at 0.7509 0.7568 0.4940
H ×2 at 0.7992 0.0000 0.2909
H ×2 at 0.7017 0.5000 0.7128
H ×2 at 0.5354 0.5000 0.5189
Se ×2 at 0.0701 0.5000 0.7795
Se ×2 at 0.4238 0.0000 0.2180
O ×2 at 0.6839 0.0000 0.6688
O ×2 at 0.8088 0.5000 0.3277
O ×2 at 0.8412 0.0000 0.4282
O ×2 at 0.6585 0.5000 0.5745
O ×2 at 0.8135 0.5000 0.9907
O ×2 at 0.6796 0.0000 0.0066
O ×4 at 0.9563 0.7098 0.7174
O ×4 at 0.5370 0.7898 0.2810
Volume 209.9 Å³ per formula unit, formation energy −455 kcal/mol


Relaxed crystal structure (±5 kJ/mol per atom)

### RbMg14Cu
Space group P-6m2 (No. 187), 16 atoms in the conventional cell
Cell: a = 6.466 Å, c = 10.543 Å
Rb ×1 at 0.0000 0.0000 0.5000; neighbours 12 Mg at 3.23–3.46 Å
Mg ×3 at 0.9878 0.4939 0.0000; neighbours 10 Mg at 3.03–3.35 Å, 2 Cu at 3.23 Å
Mg ×3 at 0.0102 0.5051 0.5000; neighbours 10 Mg at 3.13–3.46 Å, 2 Rb at 3.23 Å
Mg ×6 at 0.1649 0.8351 0.2224; neighbours 1 Cu at 2.99 Å, 10 Mg at 3.03–3.46 Å, 1 Rb at 3.46 Å
Mg ×2 at 0.6667 0.3333 0.2595; neighbours 12 Mg at 3.18–3.27 Å
Cu ×1 at 0.0000 0.0000 0.0000; neighbours 12 Mg at 2.99–3.23 Å
Volume 381.8 Å³ per formula unit, formation energy 259 kJ/mol
Same arrangement of atoms: Mg14NiAl, CaMg14Co, Mg14LaTi, CaMg14Sb


Crystal structures of RbMg6Cu (±5 kJ/mol)

1) Pm, 220.3 Å³ per formula unit, energy above the lowest 27.3 kJ/mol
   Rb: 1 Cu at 3.25 Å, 15 Mg at 3.77–4.40 Å, 4 Rb at 4.83–5.33 Å
   Mg: 0 to 2 Cu at 2.55–2.94 Å, 5 to 9 Mg at 2.93–3.46 Å, 1 to 4 Rb at 3.77–4.40 Å
   Cu: 7 Mg at 2.55–2.94 Å, 1 Rb at 3.25 Å
2) P1, 207.5 Å³ per formula unit, energy above the lowest 0.0 kJ/mol
   Rb: 4 Rb at 3.21–4.77 Å, 10 Mg at 3.88–4.30 Å
   Mg: 0 to 4 Cu at 2.64–3.21 Å, 6 to 10 Mg at 2.98–3.36 Å, 0 to 4 Rb at 3.88–4.30 Å
   Cu: 9 Mg at 2.64–3.21 Å, 2 Cu at 3.21 Å


Rb2CuRF6 in Fm-3m (No. 225): R = Ga, In and Tl (±0.03 eV/atom)

compound,a (Å),volume per formula unit (Å³),R–F distance (Å),energy of formation (eV/atom)
Rb2CuGaF6,8.302,143.1,1.89,-2.713
Rb2CuInF6,8.576,157.7,2.06,-2.603
Rb2CuTlF6,8.614,159.8,2.29,-2.269


Relaxed crystal structure (±3 kJ/mol per atom)

RbCuO
Space group I4/mmm (No. 139), 24 atoms in the conventional cell
Cell: a = 9.484 Å, c = 5.761 Å
Rb ×8 at 0.0000 0.6925 0.0000; neighbours 4 O at 2.82–2.90 Å
Cu ×8 at 0.1377 0.8623 0.5000; neighbours 2 O at 1.83 Å
O ×8 at 0.0000 0.2728 0.5000; neighbours 2 Cu at 1.83 Å, 4 Rb at 2.82–2.90 Å
Volume 64.8 Å³ per formula unit, formation energy -332 kJ/mol


RbZF6 in R-3 (No. 148): Z = As, Sb and Bi (±0.03 eV per atom)

compound,a (Å),c (Å),Z–F distance (Å),formation energy (eV per formula unit)
RbAsF6,7.385,7.406,1.72,-21.22
RbSbF6,7.543,7.636,1.88,-21.97
RbBiF6,7.625,7.706,1.98,-18.05